# Crystal structure (computed, from a machine-learned potential, ±0.05 eV per atom)

SrCdGe
Space group Pnma (No. 62), 12 atoms in the conventional cell
Cell: a = 7.765 Å, b = 4.621 Å, c = 8.351 Å
Sr ×4 at 0.0112 0.2500 0.1920
Cd ×4 at 0.1585 0.2500 0.5715
Ge ×4 at 0.7810 0.2500 0.6051
Volume 74.9 Å³ per formula unit, formation energy -1.59 eV per formula unit

# Crystal structure (±0.7 kcal/mol per atom)

RbPSe3
Space group P3_121 (No. 152), 30 atoms in the conventional cell
Cell: a = 7.299 Å, c = 19.017 Å
Rb ×6 at 0.5810 0.2692 0.2483; neighbours 10 Se at 3.42–3.88 Å
P ×6 at 0.9254 0.8992 0.7204; neighbours 3 Se at 2.13–2.34 Å, 1 P at 2.25 Å
Se ×6 at 0.3085 0.2567 0.3961; neighbours 1 P at 2.13 Å, 3 Rb at 3.42–3.87 Å
Se ×6 at 0.8358 0.7506 0.4458; neighbours 1 Se at 2.33 Å, 1 P at 2.34 Å, 3 Rb at 3.59–3.88 Å
Se ×6 at 0.2230 0.7921 0.5915; neighbours 1 P at 2.13 Å, 4 Rb at 3.43–3.76 Å
Volume 146.2 Å³ per formula unit, formation energy -73 kcal/mol